## Relaxed crystal structures (computed, from a machine-learned potential, ±1.2 kcal/mol per atom)

CaEuVWO6
Space group F-43m (No. 216), 40 atoms in the conventional cell
Cell: a = 7.795 Å
Ca ×4; neighbours 12 O at 2.76 Å
Eu ×4; neighbours 12 O at 2.76 Å
V ×4; neighbours 6 O at 1.97 Å
W ×4; neighbours 6 O at 1.93 Å
O ×24; neighbours 1 W at 1.93 Å, 1 V at 1.97 Å, 2 Eu at 2.76 Å, 2 Ca at 2.76 Å
Volume 118.4 Å³ per formula unit, formation energy -652 kcal/mol
Same arrangement of atoms: SrCaHfTiO6, NaBaBiZrO6, BaSrHfSnO6, NaZrSnWO6

CaEuYVO6
Space group F-43m (No. 216), 40 atoms in the conventional cell
Cell: a = 8.040 Å
Ca ×4; neighbours 12 O at 2.85 Å
Eu ×4; neighbours 12 O at 2.85 Å
Y ×4; neighbours 6 O at 2.16 Å
V ×4; neighbours 6 O at 1.86 Å
O ×24; neighbours 1 V at 1.86 Å, 1 Y at 2.16 Å, 2 Eu at 2.85 Å, 2 Ca at 2.85 Å
Volume 130.0 Å³ per formula unit, formation energy -711 kcal/mol
Same arrangement of atoms: NaCaDyMnO6, BaEuZrSnO6, KLaGaBiO6, SrSnVWO6

CaEuZrVO6
Space group F-43m (No. 216), 40 atoms in the conventional cell
Cell: a = 7.908 Å
Ca ×4; neighbours 12 O at 2.80 Å
Eu ×4; neighbours 12 O at 2.80 Å
Zr ×4; neighbours 6 O at 2.05 Å
V ×4; neighbours 6 O at 1.91 Å
O ×24; neighbours 1 V at 1.91 Å, 1 Zr at 2.05 Å, 2 Eu at 2.80 Å, 2 Ca at 2.80 Å
Volume 123.7 Å³ per formula unit, formation energy -745 kcal/mol
Same arrangement of atoms: BaInFeWO6, KSrPrSbO6, BaCaGdNbO6, KLaDySbO6

CaZnEuWO6
Space group F-43m (No. 216), 40 atoms in the conventional cell
Cell: a = 7.862 Å
Ca ×4; neighbours 12 O at 2.78 Å
Eu ×4; neighbours 12 O at 2.78 Å
Zn ×4; neighbours 6 O at 2.03 Å
W ×4; neighbours 6 O at 1.90 Å
O ×24; neighbours 1 W at 1.90 Å, 1 Zn at 2.03 Å, 2 Eu at 2.78 Å, 2 Ca at 2.78 Å
Volume 121.5 Å³ per formula unit, formation energy -615 kcal/mol
Same arrangement of atoms: KLaZrVO6, NaHfSnNbO6, SrCrBiSbO6, NaLaHfTiO6

CaEuZrWO6
Space group F-43m (No. 216), 40 atoms in the conventional cell
Cell: a = 8.064 Å
Ca ×4; neighbours 12 O at 2.85 Å
Eu ×4; neighbours 12 O at 2.85 Å
Zr ×4; neighbours 6 O at 2.06 Å
W ×4; neighbours 6 O at 1.97 Å
O ×24; neighbours 1 W at 1.97 Å, 1 Zr at 2.06 Å, 2 Eu at 2.85 Å, 2 Ca at 2.85 Å
Volume 131.1 Å³ per formula unit, formation energy -690 kcal/mol
Same arrangement of atoms: KNiLaSbO6, BaSrDyNbO6, KLiBaZnF6, SrMgSnWO6

CaEuS2
Space group R-3m (No. 166), 12 atoms in the conventional cell
Cell: a = 4.103 Å, c = 20.124 Å
Ca ×3; neighbours 6 S at 2.86 Å
Eu ×3; neighbours 6 S at 2.94 Å
S ×6; neighbours 3 Ca at 2.86 Å, 3 Eu at 2.94 Å
Volume 97.8 Å³ per formula unit, formation energy -227 kcal/mol
Same arrangement of atoms: LiTiO2, CaMnSe2, LiBiS2, NaErS2

SrCaEu2
Space group Fm-3m (No. 225), 16 atoms in the conventional cell
Cell: a = 9.123 Å
Sr ×4; neighbours 8 Eu at 3.95 Å, 6 Ca at 4.56 Å
Ca ×4; neighbours 8 Eu at 3.95 Å, 6 Sr at 4.56 Å
Eu ×8; neighbours 4 Ca at 3.95 Å, 4 Sr at 3.95 Å, 6 Eu at 4.56 Å
Volume 189.8 Å³ per formula unit, formation energy 2 kcal/mol
Same arrangement of atoms: Zr2ReCo, HfWTc2, LiTa2Os, Zr2OsCo

CaEuTl2
Space group Fm-3m (No. 225), 16 atoms in the conventional cell
Cell: a = 7.777 Å
Ca ×4; neighbours 8 Tl at 3.37 Å, 6 Eu at 3.89 Å
Eu ×4; neighbours 8 Tl at 3.37 Å, 6 Ca at 3.89 Å
Tl ×8; neighbours 4 Ca at 3.37 Å, 4 Eu at 3.37 Å
Volume 117.6 Å³ per formula unit, formation energy -51 kcal/mol
Same arrangement of atoms: Mg2SmEr, LiPmTl2, YHoCu2, TmCdHg2


## Relaxed crystal structures (±0.05 eV/atom)

CaEuZn2
Space group Fm-3m (No. 225), 16 atoms in the conventional cell
Cell: a = 7.460 Å
Ca ×4 at 0.0000 0.5000 0.5000
Eu ×4 at 0.5000 0.0000 0.0000
Zn ×8 at 0.7500 0.2500 0.2500
Volume 103.8 Å³ per formula unit, formation energy -0.200 eV/atom

---

Ca2F
Space group Cm (No. 8), 30 atoms in the conventional cell
Cell: a = 27.989 Å, b = 3.913 Å, c = 7.840 Å, β = 97.70 °
Ca ×2 at 0.4983 0.5000 0.0025
Ca ×2 at 0.4042 0.0000 0.1993
Ca ×2 at 0.3061 0.5000 0.3969
Ca ×2 at 0.1996 0.0000 0.0987
Ca ×2 at 0.2002 0.0000 0.6000
Ca ×2 at 0.1073 0.5000 0.3044
Ca ×2 at 0.0917 0.5000 0.7986
Ca ×2 at 0.3953 0.0000 0.6998
Ca ×2 at 0.0011 0.0000 0.4990
Ca ×2 at 0.2935 0.5000 0.8967
F ×2 at 0.0447 0.0000 0.7752
F ×2 at 0.1548 0.0000 0.3284
F ×2 at 0.4504 0.5000 0.2358
F ×2 at 0.2452 0.0000 0.8719
F ×2 at 0.3561 0.0000 0.4179
Volume 85.1 Å³ per formula unit, formation energy -1.946 eV/atom

---

CaF2
Space group Pnma (No. 62), 12 atoms in the conventional cell
Cell: a = 5.914 Å, b = 3.555 Å, c = 6.959 Å
Ca ×4 at 0.7492 0.7500 0.8895
F ×4 at 0.9799 0.7500 0.1646
F ×4 at 0.1429 0.2500 0.4256
Volume 36.6 Å³ per formula unit, formation energy -4.216 eV/atom